## Lowest-energy products of mixtures of solids, 0 K (computed)

2 Cs2Se + 6 GeSe -> 3 Ge + GeSe2 + 2 Cs2GeSe3   -314 ± 70 kJ/mol
La2Te3 + Sc2Te3: no products of lower energy found
3 GeI4 + 4 Sc -> 3 Ge + 4 ScI3   -1526 ± 40 kJ/mol
PbO + HfO2: no products of lower energy found
Zn3N2 + In: no products of lower energy found
CeCl3 + HfCl4: no products of lower energy found

---

## Selenides of Cs (±0.7 kcal/mol per atom of the compound)

compound,Se per Cs,formation energy per Cs (kcal/mol),formation energy per Se (kcal/mol)
Cs2Se,0.50,-45,-89
Cs2Se3,1.50,-59,-39
Cs2Se5,2.50,-60,-24

Cs2Se + 2 Se → Cs2Se3: -28 ± 4 kcal/mol, or -14 per Se
Cs2Se3 + 2 Se -> Cs2Se5: -3 ± 6 kcal/mol, or -2 per Se